## Crystal structure (calculated, from a machine-learned potential, ±0.03 eV/atom)

### Ba2Bi2Se3O2
Space group C2/m (No. 12), 18 atoms in the conventional cell
Cell: a = 13.872 Å, b = 4.158 Å, c = 9.748 Å, β = 123.82 °
Ba ×4 at 0.9020 0.0000 0.1044; neighbours 3 O at 2.59–2.63 Å, 5 Se at 3.30–3.60 Å
Bi ×4 at 0.1871 0.5000 0.6337; neighbours 1 O at 2.07 Å, 4 Se at 2.90–3.00 Å
Se ×2 at 0.0000 0.0000 0.5000; neighbours 4 Bi at 3.00 Å, 2 Ba at 3.30 Å
Se ×4 at 0.6375 0.0000 0.2249; neighbours 2 Bi at 2.90 Å, 4 Ba at 3.48–3.60 Å
O ×4 at 0.8136 0.5000 0.1546; neighbours 1 Bi at 2.07 Å, 3 Ba at 2.59–2.63 Å
Volume 233.6 Å³ per formula unit, formation energy -1.652 eV/atom

## Crystal structures (±5 kJ/mol per atom)

### Li2CoMnO4
Space group I-4m2 (No. 119), 16 atoms in the conventional cell
Cell: a = 4.008 Å, c = 8.227 Å
Li ×2 at 0.5000 0.5000 0.5000; neighbours 6 O at 2.01–2.17 Å
Li ×2 at 0.0000 0.5000 0.7500; neighbours 6 O at 2.01–2.22 Å
Mn ×2 at 0.5000 0.0000 0.7500; neighbours 6 O at 1.89–2.01 Å
Co ×2 at 0.0000 0.0000 0.5000; neighbours 6 O at 1.94–2.01 Å
O ×4 at 0.0000 0.0000 0.2643; neighbours 1 Co at 1.94 Å, 3 Li at 2.01–2.17 Å, 2 Mn at 2.01 Å
O ×4 at 0.0000 0.5000 0.4802; neighbours 1 Mn at 1.89 Å, 3 Li at 2.01–2.22 Å, 2 Co at 2.01 Å
Volume 66.1 Å³ per formula unit, formation energy -1469 kJ/mol
Same arrangement of atoms: Li2FeVO4, Li2NiSnO4, Li2CuCrO4, Li2CuBiO4

### TlCr5Se8
Space group C2/m (No. 12), 28 atoms in the conventional cell
Cell: a = 18.661 Å, b = 3.617 Å, c = 8.914 Å, β = 104.77 °
Tl ×2 at 0.0000 0.0000 0.0000; neighbours 10 Se at 3.41–3.64 Å
Cr ×2 at 0.5000 0.0000 0.5000; neighbours 6 Se at 2.49–2.52 Å
Cr ×4 at 0.3422 0.5000 0.5208; neighbours 6 Se at 2.48–2.62 Å
Cr ×4 at 0.2958 0.5000 0.1660; neighbours 6 Se at 2.48–2.59 Å
Se ×4 at 0.0741 0.0000 0.6593; neighbours 4 Cr at 2.49–2.53 Å, 1 Tl at 3.64 Å
Se ×4 at 0.1686 0.5000 0.9924; neighbours 3 Cr at 2.48 Å, 2 Tl at 3.64 Å
Se ×4 at 0.0847 0.5000 0.3204; neighbours 3 Cr at 2.48–2.52 Å, 2 Tl at 3.41 Å
Se ×4 at 0.2611 0.0000 0.3430; neighbours 5 Cr at 2.53–2.62 Å
Volume 290.9 Å³ per formula unit, formation energy -957 kJ/mol

### Au2ZnCd
Space group P4/mmm (No. 123), 4 atoms in the conventional cell
Cell: a = 3.122 Å, c = 6.823 Å
Zn ×1 at 0.5000 0.5000 0.5000; neighbours 8 Au at 2.69 Å
Cd ×1 at 0.5000 0.5000 0.0000; neighbours 8 Au at 2.90 Å, 4 Cd at 3.12 Å
Au ×2 at 0.0000 0.0000 0.7244; neighbours 4 Zn at 2.69 Å, 4 Cd at 2.90 Å, 5 Au at 3.06–3.12 Å
Volume 66.5 Å³ per formula unit, formation energy -92 kJ/mol